# Relaxed crystal structures (computed, ±1.2 kcal/mol per atom)

La20Mn8C12Te7
Space group Fm-3m (No. 225), 188 atoms in the conventional cell
Cell: a = 16.285 Å
La ×48 at 0.1701 0.1701 0.0000; neighbours 2 C at 2.52 Å, 4 Mn at 3.26–4.44 Å, 3 Te at 3.34–3.92 Å, 9 La at 3.68–3.92 Å
La ×32 at 0.8659 0.3659 0.1341; neighbours 3 C at 2.71 Å, 3 Mn at 3.11 Å, 3 Te at 3.36 Å, 9 La at 3.91–4.37 Å
Mn ×32 at 0.6966 0.1966 0.3034; neighbours 3 C at 1.93 Å, 3 Mn at 2.46 Å, 9 La at 3.11–4.44 Å
Te ×24 at 0.0000 0.0000 0.7152; neighbours 8 La at 3.34–3.36 Å
Te ×4 at 0.0000 0.0000 0.0000; neighbours 12 La at 3.92 Å
C ×48 at 0.7500 0.2500 0.3945; neighbours 2 Mn at 1.93 Å, 4 La at 2.52–2.71 Å
Volume 1079.7 Å³ per formula unit, formation energy -843 kcal/mol

LaC6N9
Space group Cmcm (No. 63), 64 atoms in the conventional cell
Cell: a = 8.037 Å, b = 11.473 Å, c = 10.149 Å
La ×4 at 0.0000 0.7898 0.7500; neighbours 9 N at 2.59–2.77 Å
C ×8 at 0.1386 0.9137 0.2500; neighbours 2 N at 1.16–1.31 Å
C ×16 at 0.1396 0.6438 0.4548; neighbours 2 N at 1.16–1.31 Å
N ×16 at 0.7694 0.1318 0.4056; neighbours 1 C at 1.16 Å, 1 La at 2.60 Å
N ×4 at 0.0000 0.9739 0.2500; neighbours 2 C at 1.31 Å, 1 La at 2.71 Å
N ×8 at 0.2657 0.8650 0.2500; neighbours 1 C at 1.16 Å, 1 La at 2.59 Å
N ×8 at 0.0000 0.3384 0.0188; neighbours 2 C at 1.31 Å, 1 La at 2.77 Å
Volume 234.0 Å³ per formula unit, formation energy 12 kcal/mol

LaC4NO11
Space group P-1 (No. 2), 34 atoms in the conventional cell
Cell: a = 6.939 Å, b = 8.796 Å, c = 9.776 Å, α = 102.73 °, β = 108.36 °, γ = 111.48 °
La ×2 at 0.2230 0.4297 0.8017; neighbours 9 O at 2.43–2.75 Å
C ×2 at 0.9043 0.9293 0.6976; neighbours 2 O at 1.15–1.17 Å
C ×2 at 0.7065 0.4500 0.7971; neighbours 3 O at 1.24–1.39 Å
C ×2 at 0.2784 0.8474 0.9932; neighbours 2 O at 1.15 Å
C ×2 at 0.0520 0.5996 0.5502; neighbours 2 O at 1.25 Å, 1 C at 1.56 Å
N ×2 at 0.5366 0.0164 0.6672; neighbours 1 O at 1.15 Å
O ×2 at 0.0243 0.0685 0.7063; neighbours 1 C at 1.17 Å, 1 La at 2.75 Å
O ×2 at 0.8499 0.4109 0.7712; neighbours 1 C at 1.24 Å, 1 La at 2.45 Å
O ×2 at 0.7857 0.7931 0.6908; neighbours 1 C at 1.15 Å
O ×2 at 0.4952 0.3763 0.7190; neighbours 1 C at 1.24 Å, 1 La at 2.43 Å
O ×2 at 0.3212 0.7350 0.0110; neighbours 1 C at 1.16 Å, 1 La at 2.69 Å
O ×2 at 0.2410 0.9619 0.9793; neighbours 1 C at 1.15 Å
O ×2 at 0.1900 0.6528 0.6901; neighbours 1 C at 1.25 Å, 1 La at 2.49 Å
O ×2 at 0.9895 0.6908 0.4835; neighbours 1 C at 1.25 Å, 1 La at 2.46 Å
O ×2 at 0.6251 0.9833 0.4118; neighbours 1 N at 1.15 Å
O ×2 at 0.6374 0.6403 0.9651; neighbours 1 O at 1.46 Å, 2 La at 2.48 Å
O ×2 at 0.1940 0.4053 0.0653; neighbours 1 C at 1.39 Å, 1 O at 1.46 Å, 1 La at 2.70 Å
Volume 243.7 Å³ per formula unit, formation energy -564 kcal/mol

RbLaSiC4N8
Space group I-4 (No. 82), 30 atoms in the conventional cell
Cell: a = 8.416 Å, c = 6.772 Å
Rb ×2 at 0.0000 0.0000 0.5000; neighbours 8 N at 3.30 Å
La ×2 at 0.0000 0.5000 0.7500; neighbours 8 N at 2.55–2.65 Å
Si ×2 at 0.0000 0.5000 0.2500; neighbours 4 N at 1.71 Å
C ×8 at 0.7716 0.6861 0.3705; neighbours 2 N at 1.18–1.28 Å
N ×8 at 0.7445 0.3531 0.6643; neighbours 1 C at 1.18 Å, 1 La at 2.55 Å, 1 Rb at 3.31 Å
N ×8 at 0.8741 0.4068 0.0886; neighbours 1 C at 1.28 Å, 1 Si at 1.71 Å, 1 La at 2.65 Å, 1 Rb at 3.30 Å
Volume 239.9 Å³ per formula unit, formation energy -179 kcal/mol

La2Si4CN6
Space group Pnma (No. 62), 52 atoms in the conventional cell
Cell: a = 10.114 Å, b = 5.994 Å, c = 10.518 Å
La ×4 at 0.5475 0.7500 0.1068; neighbours 11 N at 2.40–3.22 Å
La ×4 at 0.9078 0.7500 0.0580; neighbours 7 N at 2.47–2.75 Å
Si ×4 at 0.0175 0.7500 0.7607; neighbours 3 N at 1.69–1.74 Å, 1 C at 1.90 Å
Si ×4 at 0.7981 0.7500 0.5759; neighbours 3 N at 1.73 Å, 1 C at 1.93 Å
Si ×8 at 0.2284 0.5038 0.1699; neighbours 3 N at 1.73–1.76 Å, 1 C at 1.93 Å
C ×4 at 0.7050 0.7500 0.7364; neighbours 4 Si at 1.90–1.93 Å
N ×4 at 0.4661 0.7500 0.8926; neighbours 2 Si at 1.69–1.73 Å, 3 La at 2.40–3.00 Å
N ×8 at 0.2203 0.0096 0.5133; neighbours 2 Si at 1.73 Å, 3 La at 2.57–3.22 Å
N ×8 at 0.9455 0.9802 0.8346; neighbours 2 Si at 1.74–1.76 Å, 3 La at 2.47–2.89 Å
N ×4 at 0.7294 0.2500 0.7535; neighbours 2 Si at 1.73 Å, 3 La at 2.48–3.16 Å
Volume 159.4 Å³ per formula unit, formation energy -392 kcal/mol

NaLaC2O6
Space group Pmc2_1 (No. 26), 20 atoms in the conventional cell
Cell: a = 5.137 Å, b = 6.402 Å, c = 7.167 Å
Na ×2 at 0.0000 0.0214 0.7040; neighbours 7 O at 2.32–2.56 Å
La ×2 at 0.5000 0.6342 0.5013; neighbours 10 O at 2.52–2.64 Å
C ×2 at 0.0000 0.5340 0.1722; neighbours 3 O at 1.28 Å
C ×2 at 0.5000 0.9127 0.9195; neighbours 3 O at 1.28 Å
O ×2 at 0.0000 0.3573 0.0881; neighbours 1 C at 1.28 Å, 1 Na at 2.56 Å, 2 La at 2.64 Å
O ×4 at 0.2872 0.9924 0.4560; neighbours 1 C at 1.28 Å, 2 Na at 2.32–2.33 Å, 1 La at 2.56 Å
O ×4 at 0.2187 0.3777 0.7085; neighbours 1 C at 1.28 Å, 1 Na at 2.54 Å, 2 La at 2.55–2.64 Å
O ×2 at 0.5000 0.7307 0.8417; neighbours 1 C at 1.29 Å, 2 La at 2.52–2.60 Å
Volume 117.9 Å³ per formula unit, formation energy -552 kcal/mol

---

# CaLaFeO4 polymorphs (±5 kJ/mol)

a) C222_1, 90.2 Å³ per formula unit, relative energy 3.5 kJ/mol; a = 5.384 Å, b = 12.453 Å, c = 5.382 Å
   Ca (0.500, 0.104, 0.250): 9 O at 2.29–2.86 Å
   La (0.000, 0.109, 0.750): 9 O at 2.34–2.72 Å
   Fe (0.000, 0.254, 0.250): 6 O at 1.92–2.19 Å
   O (0.000, 0.420, 0.250): 1 Fe at 2.06 Å, 3 Ca at 2.29–2.71 Å, 2 La at 2.72 Å
   O (0.500, 0.421, 0.750): 1 Fe at 2.19 Å, 3 La at 2.34–2.72 Å, 2 Ca at 2.71 Å
   O (0.281, 0.244, 0.032): 2 Fe at 1.92 Å, 2 Ca at 2.42–2.86 Å, 2 La at 2.47–2.72 Å

b) I4mm, 90.1 Å³ per formula unit, relative energy 0.0 kJ/mol; a = 3.816 Å, c = 12.372 Å
   Ca (0.500, 0.500, 0.141): 9 O at 2.28–2.72 Å
   La (0.000, 0.000, 0.358): 9 O at 2.32–2.73 Å
   Fe (0.000, 0.000, 0.010): 6 O at 1.92–2.29 Å
   O (0.500, 0.500, 0.325): 1 Ca at 2.28 Å, 1 Fe at 2.29 Å, 4 La at 2.73 Å
   O (0.000, 0.000, 0.170): 1 Fe at 1.98 Å, 1 La at 2.32 Å, 4 Ca at 2.72 Å
   O (0.000, 0.500, 0.497): 2 Fe at 1.92 Å, 2 La at 2.58 Å, 2 Ca at 2.61 Å

---

# Relaxed crystal structures (±0.03 eV/atom)

### CaCu2La2O7
Space group I4/mmm (No. 139), 24 atoms in the conventional cell
Cell: a = 3.787 Å, c = 20.296 Å
Ca ×2 at 0.5000 0.5000 0.0000; neighbours 12 O at 2.68–2.74 Å
La ×4 at 0.5000 0.5000 0.8217; neighbours 9 O at 2.41–2.72 Å
Cu ×4 at 0.5000 0.5000 0.5939; neighbours 6 O at 1.90–2.21 Å
O ×8 at 0.5000 0.0000 0.5976; neighbours 2 Cu at 1.90 Å, 2 La at 2.50 Å, 2 Ca at 2.74 Å
O ×4 at 0.5000 0.5000 0.7029; neighbours 1 Cu at 2.21 Å, 5 La at 2.41–2.72 Å
O ×2 at 0.0000 0.0000 0.0000; neighbours 2 Cu at 1.91 Å, 4 Ca at 2.68 Å
Volume 145.5 Å³ per formula unit, formation energy -2.340 eV/atom

---

### Co4CrSbO8
Space group C2/m (No. 12), 28 atoms in the conventional cell
Cell: a = 10.364 Å, b = 5.912 Å, c = 6.017 Å, β = 123.85 °
Cr ×2 at 0.0000 0.0000 0.5000; neighbours 6 O at 1.97–2.03 Å
Co ×4 at 0.8618 0.5000 0.0971; neighbours 4 O at 1.94–2.02 Å
Co ×4 at 0.7500 0.2500 0.5000; neighbours 6 O at 2.03–2.15 Å
Sb ×2 at 0.0000 0.0000 0.0000; neighbours 6 O at 1.96–2.00 Å
O ×4 at 0.7285 0.5000 0.7084; neighbours 3 Co at 1.94–2.03 Å, 1 Cr at 1.97 Å
O ×4 at 0.7278 0.5000 0.2364; neighbours 1 Sb at 1.96 Å, 3 Co at 1.98–2.09 Å
O ×8 at 0.5006 0.7259 0.2470; neighbours 1 Sb at 2.00 Å, 2 Co at 2.02–2.15 Å, 1 Cr at 2.03 Å
Volume 153.1 Å³ per formula unit, formation energy -1.598 eV/atom

---

### Li4Co3Ti2O10
Space group P-1 (No. 2), 38 atoms in the conventional cell
Cell: a = 6.484 Å, b = 7.607 Å, c = 7.631 Å, α = 94.39 °, β = 91.44 °, γ = 114.44 °
Li ×2 at 0.0949 0.4117 0.5953; neighbours 6 O at 2.06–2.23 Å
Li ×2 at 0.1895 0.8025 0.6983; neighbours 6 O at 2.06–2.24 Å
Li ×2 at 0.7418 0.4927 0.7540; neighbours 6 O at 1.98–2.16 Å
Li ×2 at 0.5808 0.3978 0.0836; neighbours 6 O at 1.98–2.23 Å
Ti ×2 at 0.4539 0.3015 0.4649; neighbours 6 O at 1.87–2.07 Å, 1 Co at 2.79 Å, 1 Ti at 2.83 Å
Ti ×2 at 0.9733 0.3065 0.9457; neighbours 6 O at 1.86–2.01 Å, 1 Ti at 2.87 Å
Co ×2 at 0.6469 0.0999 0.6529; neighbours 6 O at 1.90–1.94 Å, 1 Ti at 2.79 Å
Co ×1 at 0.0000 0.0000 0.5000; neighbours 6 O at 2.02–2.14 Å
Co ×1 at 0.5000 0.0000 0.0000; neighbours 6 O at 2.01–2.16 Å
Co ×2 at 0.1475 0.0983 0.1511; neighbours 6 O at 1.92–1.96 Å
O ×2 at 0.6563 0.9532 0.4381; neighbours 3 Co at 1.93–2.14 Å, 1 Ti at 1.98 Å, 1 Li at 2.09 Å
O ×2 at 0.2470 0.6684 0.4707; neighbours 1 Ti at 1.90 Å, 1 Co at 1.94 Å, 4 Li at 2.05–2.10 Å
O ×2 at 0.8623 0.7610 0.6309; neighbours 2 Co at 1.93–2.02 Å, 1 Ti at 2.01 Å, 3 Li at 2.06–2.18 Å
O ×2 at 0.4276 0.4620 0.6524; neighbours 2 Ti at 1.87–1.94 Å, 3 Li at 2.06–2.22 Å
O ×2 at 0.3502 0.7616 0.1281; neighbours 2 Co at 1.90–2.01 Å, 1 Ti at 2.00 Å, 2 Li at 2.06–2.11 Å
O ×2 at 0.0549 0.8621 0.2734; neighbours 3 Co at 1.90–2.07 Å, 1 Ti at 1.98 Å, 1 Li at 2.23 Å
O ×2 at 0.9218 0.4533 0.1556; neighbours 2 Ti at 1.90–2.00 Å, 4 Li at 2.12–2.18 Å
O ×2 at 0.5524 0.8627 0.7669; neighbours 3 Co at 1.92–2.10 Å, 1 Ti at 2.07 Å, 2 Li at 2.23–2.24 Å
O ×2 at 0.1493 0.9423 0.9390; neighbours 3 Co at 1.92–2.16 Å, 1 Ti at 2.01 Å, 1 Li at 2.13 Å
O ×2 at 0.7458 0.6660 0.9621; neighbours 1 Ti at 1.86 Å, 1 Co at 1.92 Å, 3 Li at 1.98–2.17 Å
Volume 170.5 Å³ per formula unit, formation energy -2.258 eV/atom

---

### NaLiICl
Space group P4mm (No. 99), 4 atoms in the conventional cell
Cell: a = 3.998 Å, c = 6.358 Å
Na ×1 at 0.0000 0.0000 0.4876; neighbours 4 Cl at 2.84 Å, 2 I at 3.13–3.23 Å
Li ×1 at 0.5000 0.5000 0.0823; neighbours 1 Cl at 2.34 Å, 4 I at 2.90 Å
I ×1 at 0.0000 0.0000 0.9798; neighbours 4 Li at 2.90 Å, 2 Na at 3.13–3.23 Å
Cl ×1 at 0.5000 0.5000 0.4503; neighbours 1 Li at 2.34 Å, 4 Na at 2.84 Å
Volume 101.6 Å³ per formula unit, formation energy -1.753 eV/atom

---

### Cs2NaHoCl6
Space group Fm-3m (No. 225), 40 atoms in the conventional cell
Cell: a = 10.620 Å
Cs ×8 at 0.7500 0.7500 0.2500; neighbours 12 Cl at 3.75 Å
Na ×4 at 0.0000 0.0000 0.0000; neighbours 6 Cl at 2.71 Å
Ho ×4 at 0.0000 0.5000 0.0000; neighbours 6 Cl at 2.60 Å
Cl ×24 at 0.0000 0.0000 0.7452; neighbours 1 Ho at 2.60 Å, 1 Na at 2.71 Å, 4 Cs at 3.75 Å
Volume 299.4 Å³ per formula unit, formation energy -2.500 eV/atom

---

### Pb3B6O11F2
Space group P2_1 (No. 4), 44 atoms in the conventional cell
Cell: a = 6.550 Å, b = 8.381 Å, c = 9.842 Å, β = 102.66 °
B ×2 at 0.4968 0.9765 0.0503; neighbours 3 O at 1.36 Å
B ×2 at 0.5811 0.0397 0.3825; neighbours 3 O at 1.37–1.39 Å
B ×2 at 0.4189 0.2912 0.3346; neighbours 3 O at 1.43–1.47 Å, 1 F at 1.43 Å
B ×2 at 0.2139 0.0418 0.2875; neighbours 3 O at 1.35–1.38 Å
B ×2 at 0.8209 0.0163 0.2254; neighbours 4 O at 1.44–1.50 Å
B ×2 at 0.4034 0.7565 0.8738; neighbours 4 O at 1.46–1.48 Å
Pb ×2 at 0.4338 0.1451 0.7310; neighbours 4 O at 2.09–2.94 Å, 1 F at 2.76 Å
Pb ×2 at 0.0286 0.8051 0.5347; neighbours 6 O at 2.22–2.86 Å, 1 F at 2.97 Å
Pb ×2 at 0.9661 0.8072 0.9671; neighbours 2 F at 2.33–2.39 Å, 6 O at 2.58–3.03 Å
O ×2 at 0.5687 0.1921 0.4298; neighbours 2 B at 1.37–1.46 Å, 1 Pb at 2.75 Å
O ×2 at 0.3985 0.9572 0.3260; neighbours 2 B at 1.38 Å, 1 Pb at 2.94 Å
O ×2 at 0.1611 0.1068 0.5779; neighbours 3 Pb at 2.09–2.68 Å
O ×2 at 0.6866 0.9174 0.1194; neighbours 2 B at 1.37–1.47 Å, 2 Pb at 2.77–2.92 Å
O ×2 at 0.5009 0.8504 0.7794; neighbours 2 B at 1.43–1.47 Å, 1 Pb at 2.54 Å
O ×2 at 0.3522 0.8738 0.9740; neighbours 2 B at 1.37–1.48 Å, 1 Pb at 2.58 Å
O ×2 at 0.7670 0.9797 0.3631; neighbours 2 B at 1.37–1.50 Å, 1 Pb at 2.58 Å
O ×2 at 0.4464 0.1336 0.0572; neighbours 2 B at 1.36–1.48 Å, 1 Pb at 3.03 Å
O ×2 at 0.0357 0.9592 0.2388; neighbours 2 B at 1.35–1.46 Å, 1 Pb at 2.91 Å
O ×2 at 0.7807 0.7052 0.7110; neighbours 2 B at 1.37–1.47 Å, 2 Pb at 2.69–2.75 Å
O ×2 at 0.7959 0.1841 0.1933; neighbours 2 B at 1.44–1.46 Å, 2 Pb at 2.66–2.86 Å
F ×2 at 0.6313 0.9284 0.5924; neighbours 1 B at 1.43 Å, 2 Pb at 2.76–2.97 Å
F ×2 at 0.9151 0.0810 0.9021; neighbours 2 Pb at 2.33–2.39 Å
Volume 263.6 Å³ per formula unit, formation energy -2.346 eV/atom

---

# CaLaFeVO6 polymorphs (±1.5 kcal/mol)

A) P1, 113.7 Å³ per formula unit, energy above the lowest 1.4 kcal/mol
   Ca: 12 O at 2.37–3.14 Å
   La: 12 O at 2.41–3.09 Å
   V: 6 O at 1.85–1.98 Å
   Fe: 6 O at 1.95–2.04 Å
   O: 0 to 2 V at 1.85–1.98 Å, 0 to 2 Fe at 1.95–2.04 Å, 2 La at 2.41–3.09 Å, 2 Ca at 2.37–3.14 Å
B) Pc, 113.8 Å³ per formula unit, energy above the lowest 0.0 kcal/mol
   Ca: 10 O at 2.38–3.10 Å
   La: 12 O at 2.41–3.19 Å
   V: 6 O at 1.85–1.97 Å
   Fe: 6 O at 1.98–2.02 Å
   O: 1 V at 1.85–1.97 Å, 1 Fe at 1.98–2.02 Å, 1 to 2 Ca at 2.38–3.10 Å, 2 La at 2.41–3.19 Å
C) F-43m, 113.8 Å³ per formula unit, energy above the lowest 12.1 kcal/mol
   Ca: 12 O at 2.72 Å
   La: 12 O at 2.72 Å
   V: 6 O at 1.89 Å
   Fe: 6 O at 1.96 Å
   O: 1 V at 1.89 Å, 1 Fe at 1.96 Å, 2 Ca at 2.72 Å, 2 La at 2.72 Å

---

# CaMg14La polymorphs (±2 kcal/mol)

a) Pmm2, 395.5 Å³ per formula unit, relative energy 0.0 kcal/mol; a = 7.070 Å, b = 7.169 Å, c = 7.803 Å
   Ca: 13 Mg at 3.30–3.84 Å
   La: 14 Mg at 3.31–3.97 Å
   Mg: 8 to 9 Mg at 3.07–3.37 Å, 0 to 2 Ca at 3.30–3.84 Å, 0 to 2 La at 3.31–3.97 Å
b) P-6m2, 403.2 Å³ per formula unit, relative energy 14.8 kcal/mol; a = 6.691 Å, c = 10.398 Å
   Ca: 12 Mg at 3.28–3.35 Å
   La: 12 Mg at 3.28–3.35 Å
   Mg: 10 to 12 Mg at 3.20–3.47 Å, 0 to 2 Ca at 3.28–3.35 Å, 0 to 2 La at 3.28–3.35 Å

---

# Isostructural CaLaFeAO6, A = Ti, V, Cr, Mn and Cu, Pc (No. 7) (±0.7 kcal/mol per atom)

| compound | a (Å) | b (Å) | c (Å) | β (°) | energy of formation (kcal/mol) |
| --- | --- | --- | --- | --- | --- |
| CaLaFeTiO6 | 5.451 | 5.501 | 9.451 | 125.2 | -724 |
| CaLaFeVO6 | 5.449 | 5.509 | 9.329 | 125.6 | -667 |
| CaLaFeCrO6 | 5.430 | 5.441 | 9.329 | 125.4 | -630 |
| CaLaFeMnO6 | 5.402 | 5.407 | 9.338 | 125.2 | -626 |
| CaLaFeCuO6 | 5.398 | 5.389 | 9.283 | 125.4 | -514 |